Relaxed crystal structures (calculated, ±5 kJ/mol per atom)

Tb3Tm
Space group I4/mmm (No. 139), 8 atoms in the conventional cell
Cell: a = 4.968 Å, c = 9.935 Å
Tb ×4 at 0.5000 0.0000 0.7500; neighbours 4 Tm at 3.51 Å, 8 Tb at 3.51 Å
Tb ×2 at 0.5000 0.5000 0.0000; neighbours 8 Tb at 3.51 Å, 4 Tm at 3.51 Å
Tm ×2 at 0.5000 0.5000 0.5000; neighbours 12 Tb at 3.51 Å
Volume 122.6 Å³ per formula unit, formation energy 11 kJ/mol
Same arrangement of atoms: NiIn3, Ca3Zn, GdY3, CaDy3

K4Cu3H2As4O16
Space group P2_1/c (No. 14), 58 atoms in the conventional cell
Cell: a = 9.424 Å, b = 9.968 Å, c = 9.576 Å, β = 118.11 °
K ×4 at 0.2654 0.4929 0.3240; neighbours 7 O at 2.61–2.97 Å
K ×4 at 0.4111 0.3773 0.8394; neighbours 10 O at 2.65–3.38 Å
Cu ×2 at 0.0000 0.5000 0.5000; neighbours 4 O at 1.87–2.04 Å
Cu ×4 at 0.8819 0.1521 0.6196; neighbours 5 O at 1.95–2.32 Å
As ×4 at 0.3164 0.6670 0.6894; neighbours 4 O at 1.68 Å
As ×4 at 0.8994 0.7065 0.0479; neighbours 4 O at 1.65–1.73 Å
H ×4 at 0.6239 0.6985 0.8842; neighbours 1 O at 1.02 Å
O ×4 at 0.2497 0.8201 0.6109; neighbours 1 As at 1.69 Å, 1 Cu at 1.98 Å, 2 K at 2.72–3.06 Å
O ×4 at 0.2161 0.5395 0.5663; neighbours 1 As at 1.69 Å, 1 Cu at 1.87 Å, 2 K at 2.61–2.88 Å
O ×4 at 0.3170 0.6518 0.8657; neighbours 1 As at 1.69 Å, 1 Cu at 1.95 Å, 2 K at 2.79–2.92 Å
O ×4 at 0.5072 0.6404 0.7271; neighbours 1 As at 1.68 Å, 3 K at 2.65–3.13 Å
O ×4 at 0.9460 0.5742 0.1641; neighbours 1 As at 1.65 Å, 1 Cu at 2.32 Å, 2 K at 2.78–3.38 Å
O ×4 at 0.9148 0.6929 0.8811; neighbours 1 As at 1.68 Å, 1 Cu at 1.96 Å, 2 K at 2.65–3.34 Å
O ×4 at 0.9937 0.8503 0.1424; neighbours 1 As at 1.70 Å, 2 Cu at 2.01–2.04 Å, 1 K at 2.97 Å
O ×4 at 0.6999 0.7482 0.9857; neighbours 1 H at 1.02 Å, 1 As at 1.73 Å, 3 K at 2.67–3.06 Å
Volume 396.8 Å³ per formula unit, formation energy -4385 kJ/mol

Os3Zn
Space group P6_3/mmc (No. 194), 8 atoms in the conventional cell
Cell: a = 5.450 Å, c = 4.327 Å
Zn ×2 at 0.6667 0.3333 0.2500; neighbours 12 Os at 2.66–2.72 Å
Os ×6 at 0.3405 0.1703 0.7500; neighbours 4 Zn at 2.66–2.72 Å, 8 Os at 2.67–2.78 Å
Volume 55.6 Å³ per formula unit, formation energy 161 kJ/mol
Same arrangement of atoms: Ba3Y, YbGd3, Ga3Si, PmEr3

YAg
Space group Pm-3m (No. 221), 2 atoms in the conventional cell
Cell: a = 3.603 Å
Y ×1 at 0.5000 0.5000 0.5000; neighbours 8 Ag at 3.12 Å, 6 Y at 3.60 Å
Ag ×1 at 0.0000 0.0000 0.0000; neighbours 8 Y at 3.12 Å, 6 Ag at 3.60 Å
Volume 46.8 Å³ per formula unit, formation energy -58 kJ/mol
Same arrangement of atoms: HfRh, CrCo, TiPd, MgTi

Li9Mn7O16
Space group P-1 (No. 2), 32 atoms in the conventional cell
Cell: a = 5.714 Å, b = 7.628 Å, c = 7.673 Å, α = 94.55 °, β = 111.81 °, γ = 111.62 °
Li ×2 at 0.9895 0.1181 0.3552; neighbours 6 O at 2.04–2.27 Å
Li ×2 at 0.0265 0.6496 0.9021; neighbours 5 O at 2.05–2.17 Å
Li ×1 at 0.5000 0.0000 0.0000; neighbours 6 O at 2.09–2.12 Å
Li ×1 at 0.5000 0.5000 0.5000; neighbours 6 O at 2.08–2.17 Å
Li ×2 at 0.5142 0.7565 0.2601; neighbours 6 O at 1.98–2.25 Å
Li ×1 at 0.0000 0.0000 0.0000; neighbours 6 O at 2.02–2.19 Å
Mn ×2 at 0.9990 0.2407 0.7439; neighbours 6 O at 1.85–2.24 Å
Mn ×2 at 0.4902 0.1187 0.3651; neighbours 6 O at 1.89–1.99 Å, 1 Mn at 2.80 Å
Mn ×2 at 0.5114 0.6336 0.8850; neighbours 6 O at 1.91–2.29 Å, 2 Mn at 2.80 Å
Mn ×1 at 0.0000 0.5000 0.5000; neighbours 6 O at 1.89–2.26 Å
O ×2 at 0.2252 0.3742 0.6192; neighbours 3 Mn at 1.89–2.29 Å, 3 Li at 2.07–2.27 Å
O ×2 at 0.2633 0.8937 0.1562; neighbours 2 Mn at 1.89–1.93 Å, 4 Li at 2.02–2.17 Å
O ×2 at 0.7202 0.2401 0.2405; neighbours 3 Mn at 1.92–2.26 Å, 3 Li at 2.05–2.10 Å
O ×2 at 0.7252 0.7485 0.7484; neighbours 2 Mn at 1.89–1.91 Å, 4 Li at 2.05–2.19 Å
O ×2 at 0.2344 0.1299 0.8634; neighbours 2 Mn at 1.85–2.13 Å, 4 Li at 1.98–2.12 Å
O ×2 at 0.2598 0.6530 0.4069; neighbours 3 Mn at 1.93–1.99 Å, 2 Li at 2.08–2.13 Å
O ×2 at 0.7169 0.9912 0.4951; neighbours 3 Mn at 1.90–2.18 Å, 3 Li at 2.05–2.19 Å
O ×2 at 0.7357 0.4994 0.0003; neighbours 3 Mn at 1.93–2.24 Å, 3 Li at 2.05–2.25 Å
Volume 279.5 Å³ per formula unit, formation energy -6717 kJ/mol

YIr2Si2
Space group I4/mmm (No. 139), 10 atoms in the conventional cell
Cell: a = 4.042 Å, c = 9.877 Å
Y ×2 at 0.0000 0.0000 0.0000; neighbours 10 Si at 3.10–3.74 Å, 8 Ir at 3.19 Å, 4 Y at 4.04 Å
Si ×4 at 0.0000 0.0000 0.6216; neighbours 4 Ir at 2.39 Å, 1 Si at 2.40 Å, 5 Y at 3.10–3.74 Å
Ir ×4 at 0.5000 0.0000 0.7500; neighbours 4 Si at 2.39 Å, 4 Ir at 2.86 Å, 4 Y at 3.19 Å
Volume 80.7 Å³ per formula unit, formation energy -524 kJ/mol
Same arrangement of atoms: SrPd2Ge2, DyNi2Si2, NpCo2Ge2, TbCu2Ge2

Pb2SbS2I3
Space group P2_1/c (No. 14), 32 atoms in the conventional cell
Cell: a = 7.357 Å, b = 16.439 Å, c = 8.582 Å, β = 107.12 °
Sb ×4 at 0.2926 0.9792 0.3219; neighbours 3 S at 2.47–2.53 Å
Pb ×4 at 0.7661 0.4731 0.6955; neighbours 3 S at 2.76–2.97 Å, 5 I at 3.33–3.70 Å
Pb ×4 at 0.6173 0.7346 0.6670; neighbours 2 S at 2.84–3.16 Å, 6 I at 3.09–3.86 Å
S ×4 at 0.5425 0.4237 0.3683; neighbours 1 Sb at 2.48 Å, 3 Pb at 2.76–2.92 Å
S ×4 at 0.4622 0.9143 0.5937; neighbours 2 Sb at 2.47–2.53 Å, 2 Pb at 2.97–3.16 Å
I ×4 at 0.8724 0.8798 0.9704; neighbours 4 Pb at 3.33–3.70 Å
I ×4 at 0.0973 0.3773 0.0314; neighbours 4 Pb at 3.34–3.86 Å
I ×4 at 0.2973 0.7420 0.3287; neighbours 3 Pb at 3.09–3.56 Å
Volume 248.0 Å³ per formula unit, formation energy -401 kJ/mol

MgCe2In
Space group Fm-3m (No. 225), 16 atoms in the conventional cell
Cell: a = 7.743 Å
Ce ×8 at 0.2500 0.2500 0.7500; neighbours 4 In at 3.35 Å, 4 Mg at 3.35 Å, 6 Ce at 3.87 Å
Mg ×4 at 0.5000 0.5000 0.0000; neighbours 8 Ce at 3.35 Å
In ×4 at 0.0000 0.5000 0.0000; neighbours 8 Ce at 3.35 Å
Volume 116.1 Å³ per formula unit, formation energy -144 kJ/mol
Same arrangement of atoms: Sc2PtZn, Sr2PtZn, LiYb2Tl


Relaxed crystal structure (±0.03 eV per atom)

### Li2CoSi2O6
Space group C2/c (No. 15), 44 atoms in the conventional cell
Cell: a = 5.722 Å, b = 9.529 Å, c = 9.156 Å, β = 90.97 °
Li ×8 at 0.9409 0.3370 0.1182
Co ×4 at 0.0000 0.2498 0.7500
Si ×8 at 0.6700 0.5326 0.3659
O ×4 at 0.0000 0.1203 0.2500
O ×4 at 0.0000 0.0000 0.5000
O ×8 at 0.7558 0.3871 0.2944
O ×8 at 0.8778 0.6375 0.4121
Volume 124.8 Å³ per formula unit, formation energy -28.83 eV per formula unit